Crystal structures (computed, ±5 kJ/mol per atom)

LiAu
Space group R-3m (No. 166), 6 atoms in the conventional cell
Cell: a = 2.861 Å, c = 12.828 Å
Li ×3 at 0.3333 0.6667 0.1667
Au ×3 at 0.0000 0.0000 0.0000
Volume 30.3 Å³ per formula unit, formation energy -59 kJ/mol

TbC2
Space group I4/mmm (No. 139), 6 atoms in the conventional cell
Cell: a = 3.665 Å, c = 6.199 Å
Tb ×2 at 0.5000 0.5000 0.5000
C ×4 at 0.5000 0.5000 0.1044
Volume 41.6 Å³ per formula unit, formation energy -100 kJ/mol

DyIrGe2
Space group Immm (No. 71), 32 atoms in the conventional cell
Cell: a = 4.239 Å, b = 8.778 Å, c = 15.940 Å
Dy ×4 at 0.0000 0.7436 0.0000
Dy ×4 at 0.0000 0.5000 0.7940
Ge ×4 at 0.5000 0.0000 0.9223
Ge ×4 at 0.5000 0.5000 0.9235
Ge ×8 at 0.5000 0.6532 0.7008
Ir ×8 at 0.5000 0.7503 0.8548
Volume 74.1 Å³ per formula unit, formation energy -336 kJ/mol

KPm3
Space group I4/mmm (No. 139), 8 atoms in the conventional cell
Cell: a = 5.235 Å, c = 10.838 Å
K ×2 at 0.5000 0.5000 0.5000
Pm ×4 at 0.0000 0.5000 0.2500
Pm ×2 at 0.5000 0.5000 0.0000
Volume 148.5 Å³ per formula unit, formation energy 209 kJ/mol

AuO2F
Space group C222_1 (No. 20), 16 atoms in the conventional cell
Cell: a = 6.713 Å, b = 7.822 Å, c = 4.113 Å
Au ×4 at 0.7237 0.0000 0.5000
O ×8 at 0.4030 0.3659 0.2152
F ×4 at 0.5000 0.8757 0.2500
Volume 54.0 Å³ per formula unit, formation energy -69 kJ/mol

Li7CoMn4O12
Space group P2/m (No. 10), 24 atoms in the conventional cell
Cell: a = 8.129 Å, b = 2.846 Å, c = 9.616 Å, β = 114.97 °
Li ×1 at 0.5000 0.5000 0.5000
Li ×2 at 0.8341 0.5000 0.1745
Li ×2 at 0.3144 0.0000 0.6660
Li ×1 at 0.0000 0.0000 0.0000
Li ×1 at 0.0000 0.5000 0.5000
Mn ×2 at 0.8434 0.0000 0.6624
Mn ×2 at 0.6629 0.5000 0.8293
Co ×1 at 0.5000 0.0000 0.0000
O ×2 at 0.7588 0.5000 0.5186
O ×2 at 0.1014 0.5000 0.1836
O ×2 at 0.4330 0.5000 0.8301
O ×2 at 0.6011 0.0000 0.6770
O ×2 at 0.9331 0.0000 0.3282
O ×2 at 0.2525 0.0000 0.0215
Volume 201.7 Å³ per formula unit, formation energy -4822 kJ/mol